# Relaxed crystal structures (calculated, from a machine-learned potential, ±1.5 kcal/mol per atom)

MgH2Se2O6
Space group P2_1/c (No. 14), 22 atoms in the conventional cell
Cell: a = 5.529 Å, b = 5.212 Å, c = 10.502 Å, β = 120.73 °
Mg ×2 at 0.5000 0.5000 0.0000; neighbours 6 O at 2.03–2.12 Å
H ×4 at 0.7999 0.0386 0.0295; neighbours 1 O at 1.00 Å
Se ×4 at 0.1757 0.3200 0.1661; neighbours 3 O at 1.65–1.79 Å
O ×4 at 0.3289 0.0782 0.2808; neighbours 1 Se at 1.65 Å, 1 Mg at 2.03 Å
O ×4 at 0.2379 0.2566 0.0283; neighbours 1 Se at 1.68 Å, 1 Mg at 2.06 Å
O ×4 at 0.8165 0.2145 0.0719; neighbours 1 H at 1.00 Å, 1 Se at 1.79 Å, 1 Mg at 2.12 Å
Volume 130.1 Å³ per formula unit, formation energy -361 kcal/mol

Mn5P3ClO12
Space group P6_3/m (No. 176), 42 atoms in the conventional cell
Cell: a = 9.509 Å, c = 6.153 Å
Mn ×4 at 0.6667 0.3333 0.5066; neighbours 6 O at 2.20–2.27 Å
Mn ×6 at 0.2420 0.9630 0.7500; neighbours 5 O at 2.11–2.32 Å, 1 Cl at 2.50 Å
P ×6 at 0.0258 0.6184 0.7500; neighbours 4 O at 1.52–1.56 Å
Cl ×2 at 0.0000 0.0000 0.7500; neighbours 3 Mn at 2.50 Å
O ×12 at 0.0746 0.7307 0.5508; neighbours 1 P at 1.54 Å, 2 Mn at 2.11–2.32 Å
O ×6 at 0.1386 0.5424 0.7500; neighbours 1 P at 1.56 Å, 3 Mn at 2.19–2.27 Å
O ×6 at 0.5141 0.3622 0.7500; neighbours 1 P at 1.52 Å, 2 Mn at 2.20 Å
Volume 240.9 Å³ per formula unit, formation energy -1187 kcal/mol

Ba3Ac
Space group I4/mmm (No. 139), 8 atoms in the conventional cell
Cell: a = 6.050 Å, c = 11.941 Å
Ba ×4 at 0.5000 0.0000 0.7500; neighbours 4 Ac at 4.25 Å, 8 Ba at 4.25–4.28 Å
Ba ×2 at 0.0000 0.0000 0.5000; neighbours 8 Ba at 4.25 Å, 4 Ac at 4.28 Å
Ac ×2 at 0.0000 0.0000 0.0000; neighbours 12 Ba at 4.25–4.28 Å
Volume 218.5 Å³ per formula unit, formation energy 11 kcal/mol

BiW2O8
Space group P-1 (No. 2), 11 atoms in the conventional cell
Cell: a = 5.165 Å, b = 5.997 Å, c = 6.012 Å, α = 69.97 °, β = 66.75 °, γ = 89.68 °
Bi ×1 at 0.0000 0.0000 0.0000; neighbours 6 O at 2.34 Å
W ×2 at 0.2605 0.6791 0.5046; neighbours 6 O at 1.76–2.15 Å
O ×2 at 0.2442 0.7726 0.7565; neighbours 1 W at 1.76 Å, 1 Bi at 2.34 Å
O ×2 at 0.2396 0.9457 0.2700; neighbours 1 W at 1.77 Å, 1 Bi at 2.34 Å
O ×2 at 0.3481 0.3280 0.6859; neighbours 2 W at 1.90–2.15 Å, 1 Bi at 2.34 Å
O ×2 at 0.1256 0.4857 0.3199; neighbours 2 W at 1.93–2.14 Å
Volume 158.9 Å³ per formula unit, formation energy -444 kcal/mol

---

# Relaxed crystal structures (±5 kJ/mol per atom)

### LiTaN2
Space group P2_1/c (No. 14), 32 atoms in the conventional cell
Cell: a = 4.156 Å, b = 18.462 Å, c = 4.153 Å, β = 90.01 °
Li ×4 at 0.5037 0.1875 0.2474; neighbours 6 N at 2.08–2.53 Å
Li ×4 at 0.0019 0.0624 0.2492; neighbours 6 N at 2.09–2.53 Å
Ta ×4 at 0.5114 0.4375 0.2515; neighbours 6 N at 2.04–2.14 Å
Ta ×4 at 0.0095 0.3125 0.2405; neighbours 6 N at 2.05–2.13 Å
N ×4 at 0.5007 0.3243 0.2486; neighbours 3 Ta at 2.05–2.13 Å, 3 Li at 2.08–2.53 Å
N ×4 at 1.0000 0.4257 0.2496; neighbours 3 Ta at 2.04–2.14 Å, 3 Li at 2.09–2.52 Å
N ×4 at 0.5011 0.0507 0.2495; neighbours 3 Ta at 2.08–2.10 Å, 3 Li at 2.09–2.53 Å
N ×4 at 0.0018 0.1993 0.2496; neighbours 3 Ta at 2.05–2.13 Å, 3 Li at 2.08–2.53 Å
Volume 39.8 Å³ per formula unit, formation energy -438 kJ/mol

---

### CrC
Space group P-6m2 (No. 187), 2 atoms in the conventional cell
Cell: a = 2.704 Å, c = 2.625 Å
Cr ×1 at 0.6667 0.3333 0.0000; neighbours 6 C at 2.04 Å, 8 Cr at 2.63–2.70 Å
C ×1 at 0.0000 0.0000 0.5000; neighbours 6 Cr at 2.04 Å
Volume 16.6 Å³ per formula unit, formation energy 4 kJ/mol
Same arrangement of atoms: VN

---

### Zn2NiSbO6
Space group P2_1/m (No. 11), 20 atoms in the conventional cell
Cell: a = 5.176 Å, b = 7.452 Å, c = 5.187 Å, β = 93.47 °
Zn ×2 at 0.5567 0.2500 0.0209; neighbours 4 O at 2.04–2.13 Å
Zn ×2 at 0.0201 0.2500 0.5304; neighbours 4 O at 1.98–2.09 Å
Ni ×2 at 0.0000 0.5000 0.0000; neighbours 6 O at 1.87–2.11 Å
Sb ×2 at 0.5000 0.5000 0.5000; neighbours 6 O at 1.93–2.03 Å
O ×4 at 0.6829 0.5615 0.8315; neighbours 1 Ni at 1.87 Å, 1 Sb at 1.97 Å, 1 Zn at 2.05 Å
O ×4 at 0.1914 0.9310 0.6669; neighbours 1 Sb at 1.93 Å, 1 Zn at 1.98 Å, 1 Ni at 2.11 Å
O ×2 at 0.5819 0.7500 0.3741; neighbours 2 Sb at 2.03 Å, 2 Zn at 2.09–2.13 Å
O ×2 at 0.9230 0.2500 0.8942; neighbours 2 Ni at 1.98 Å, 2 Zn at 1.98–2.04 Å
Volume 99.8 Å³ per formula unit, formation energy -1424 kJ/mol

---

### Re3Pd
Space group P6_3/mmc (No. 194), 8 atoms in the conventional cell
Cell: a = 5.499 Å, c = 4.398 Å
Re ×6 at 0.8387 0.1613 0.7500; neighbours 8 Re at 2.66–2.84 Å, 4 Pd at 2.74 Å
Pd ×2 at 0.6667 0.3333 0.2500; neighbours 12 Re at 2.74 Å
Volume 57.6 Å³ per formula unit, formation energy -23 kJ/mol
Same arrangement of atoms: Pm3Er, CrIn3, PrEu3, Sc3Al